# Average voltages against Li, lowest structures at 0 K (calculated)

composition without Li,step,Li per unit of it,voltage against Li metal (V),± (V)
Co7Fe3O20,Li8Co7Fe3O20 to Li10Co7Fe3O20,8 to 10,4.08,0.18
Co9FeO20,Li6Co9FeO20 to Li8Co9FeO20,6 to 8,4.09,0.17
Co9FeO20,Li8Co9FeO20 to Li10Co9FeO20,8 to 10,4.04,0.18
Co15O28,Li9Co15O28 to Li13Co15O28,9 to 13,3.65,0.15
CrFeP2O8,CrFeP2O8 to Li2CrFeP2O8,0 to 2,2.88,0.13
CrFe3P6O24,Li6CrFe3P6O24 to Li7CrFe3P6O24,6 to 7,3.00,0.3
CrFe4O8,LiCrFe4O8 to Li3CrFe4O8,1 to 3,2.13,0.13

* * *

# CdO with oxides of group 6 (±2 kcal/mol)

- Cr: reaction CrO3 + CdO -> CdCrO4, reaction energy per formula unit formed -21 kcal/mol, change in volume 2.8 %
- Mo: reaction MoO3 + CdO -> CdMoO4, reaction energy per formula unit formed -16 kcal/mol, change in volume -2.8 %
- W: reaction WO3 + CdO -> CdWO4, reaction energy per formula unit formed -17 kcal/mol, change in volume -4.4 %

* * *

# Reaction energies between solids at 0 K

WO3 + Ta2O5 ⟶ Ta2WO8
Formation energies (kcal/mol): WO3 -203.4; Ta2O5 -495.3; Ta2WO8 -697.7.
ΔE = 1×(-697.7) − 1×(-203.4) − 1×(-495.3) ≈ 1 ± 4 kcal/mol

TiO2 + Yb2O3 ⟶ Yb2TiO5
Formation energies (kcal/mol): TiO2 -226.8; Yb2O3 -426.7; Yb2TiO5 -648.4.
ΔE = 1×(-648.4) − 1×(-226.8) − 1×(-426.7) ≈ 5 ± 3 kcal/mol

* * *

# B2O3 with oxides of the alkali metals (±3 kcal/mol)

Li: reaction Li2O + 3 B2O3 = 2 LiB3O5; energy per formula unit of product -29 kcal/mol; change in volume 17.8 %. Na: reaction Na2O + 3 B2O3 = 2 NaB3O5; energy per formula unit of product -43 kcal/mol; change in volume 30.0 %. K: reaction K2O + 3 B2O3 = 2 KB3O5; energy per formula unit of product -57 kcal/mol; change in volume 4.6 %. Rb: reaction Rb2O + 3 B2O3 = 2 RbB3O5; energy per formula unit of product -59 kcal/mol; change in volume 18.0 %. Cs: reaction Cs2O + 3 B2O3 = 2 CsB3O5; energy per formula unit of product -59 kcal/mol; change in volume 16.6 %.